# Crystal structure (calculated, ±0.03 eV/atom)

MgVO2
Space group C2/m (No. 12), 32 atoms in the conventional cell
Cell: a = 16.590 Å, b = 2.874 Å, c = 10.756 Å, β = 130.38 °
Mg ×4 at 0.1288 0.5000 0.5542; neighbours 5 O at 2.03–2.10 Å
Mg ×4 at 0.9336 0.0000 0.2060; neighbours 4 O at 1.94–1.98 Å
V ×4 at 0.8362 0.5000 0.6634; neighbours 4 O at 1.96–2.16 Å, 2 V at 2.87 Å
V ×4 at 0.2466 0.5000 0.8703; neighbours 6 O at 2.06–2.18 Å, 2 V at 2.87 Å
O ×4 at 0.7079 0.5000 0.2685; neighbours 3 V at 1.96–2.06 Å, 1 Mg at 2.07 Å
O ×4 at 0.1528 0.5000 0.9468; neighbours 2 Mg at 1.94 Å, 3 V at 2.11–2.18 Å
O ×4 at 0.9134 0.0000 0.6220; neighbours 3 Mg at 1.94–2.10 Å, 2 V at 2.16 Å
O ×4 at 0.1292 0.0000 0.6886; neighbours 3 Mg at 1.98–2.03 Å, 2 V at 2.18 Å
Volume 48.8 Å³ per formula unit, formation energy −2.275 eV/atom

* * *

# Crystal structure (±0.7 kcal/mol per atom)

### Mg2V2O7
Space group P2_1/c (No. 14), 44 atoms in the conventional cell
Cell: a = 6.581 Å, b = 8.379 Å, c = 9.435 Å, β = 100.60 °
Mg ×4 at 0.3103 0.8887 0.1813; neighbours 6 O at 2.03–2.12 Å
Mg ×4 at 0.1472 0.8787 0.4636; neighbours 6 O at 2.05–2.08 Å
V ×4 at 0.3586 0.2414 0.5308; neighbours 4 O at 1.64–1.86 Å
V ×4 at 0.8074 0.4801 0.6850; neighbours 4 O at 1.69–1.84 Å
O ×4 at 0.8530 0.6211 0.0061; neighbours 1 V at 1.70 Å, 2 Mg at 2.05 Å
O ×4 at 0.7465 0.1398 0.3152; neighbours 1 V at 1.69 Å, 2 Mg at 2.08–2.12 Å
O ×4 at 0.6806 0.6287 0.3475; neighbours 1 V at 1.64 Å, 1 Mg at 2.03 Å
O ×4 at 0.0293 0.9205 0.2467; neighbours 1 V at 1.69 Å, 2 Mg at 2.07 Å
O ×4 at 0.8293 0.1312 0.0392; neighbours 1 V at 1.69 Å, 2 Mg at 2.08–2.12 Å
O ×4 at 0.4293 0.6302 0.8986; neighbours 1 V at 1.71 Å, 2 Mg at 2.06 Å
O ×4 at 0.3940 0.1295 0.8768; neighbours 2 V at 1.84–1.86 Å, 1 Mg at 2.12 Å
Volume 127.8 Å³ per formula unit, formation energy -688 kcal/mol